# Relaxed crystal structures (calculated, ±5 kJ/mol per atom)

### BaCuLu2O5
Space group Pnma (No. 62), 36 atoms in the conventional cell
Cell: a = 11.979 Å, b = 5.578 Å, c = 6.998 Å
Ba ×4 at 0.4041 0.2500 0.9285; neighbours 11 O at 2.61–3.20 Å
Lu ×4 at 0.7884 0.2500 0.1180; neighbours 7 O at 2.25–2.32 Å
Lu ×4 at 0.5739 0.2500 0.3980; neighbours 7 O at 2.22–2.33 Å
Cu ×4 at 0.1599 0.2500 0.7124; neighbours 5 O at 1.96–2.19 Å
O ×8 at 0.9328 0.9955 0.1640; neighbours 1 Cu at 1.96 Å, 3 Lu at 2.25–2.31 Å, 2 Ba at 3.02–3.20 Å
O ×8 at 0.7273 0.5023 0.3602; neighbours 1 Cu at 2.00 Å, 3 Lu at 2.28–2.33 Å, 2 Ba at 2.91–2.94 Å
O ×4 at 0.6016 0.2500 0.0847; neighbours 1 Cu at 2.19 Å, 2 Lu at 2.22–2.25 Å, 3 Ba at 2.61–2.79 Å
Volume 116.9 Å³ per formula unit, formation energy -2678 kJ/mol

### Li2Fe7O4F8
Space group Cc (No. 9), 84 atoms in the conventional cell
Cell: a = 19.507 Å, b = 8.461 Å, c = 6.128 Å, β = 105.74 °
Li ×4 at 0.2439 0.2437 0.4710; neighbours 2 O at 1.91–1.95 Å, 3 F at 2.01–2.15 Å
Li ×4 at 0.4939 0.3581 0.2473; neighbours 3 F at 1.87–1.95 Å, 1 O at 1.94 Å
Fe ×4 at 0.3317 0.0057 0.3417; neighbours 1 O at 1.91 Å, 5 F at 2.03–2.24 Å
Fe ×4 at 0.0083 0.5116 0.5053; neighbours 3 O at 1.96–2.14 Å, 3 F at 2.10–2.33 Å
Fe ×4 at 0.4170 0.7220 0.1434; neighbours 2 O at 1.94–2.02 Å, 4 F at 2.05–2.31 Å
Fe ×4 at 0.3200 0.3565 0.1240; neighbours 1 O at 1.86 Å, 3 F at 1.96–2.13 Å
Fe ×4 at 0.0818 0.2374 0.2896; neighbours 3 O at 1.99–2.11 Å, 3 F at 2.11–2.36 Å
Fe ×4 at 0.1599 0.8583 0.4246; neighbours 1 O at 1.86 Å, 3 F at 1.94–2.10 Å
Fe ×4 at 0.1577 0.4884 0.1393; neighbours 3 O at 1.98–2.09 Å, 3 F at 2.16–2.25 Å
O ×4 at 0.3320 0.2295 0.3787; neighbours 3 Fe at 1.86–2.02 Å, 1 Li at 1.95 Å
O ×4 at 0.4975 0.2408 0.5224; neighbours 3 Fe at 1.94–1.99 Å, 1 Li at 1.94 Å
O ×4 at 0.0843 0.4845 0.3320; neighbours 5 Fe at 2.05–2.14 Å
O ×4 at 0.1725 0.2586 0.1888; neighbours 3 Fe at 1.86–2.03 Å, 1 Li at 1.91 Å
F ×4 at 0.3378 0.7662 0.3408; neighbours 3 Fe at 2.03–2.24 Å
F ×4 at 0.4107 0.4802 0.1609; neighbours 1 Li at 1.87 Å, 2 Fe at 2.02–2.05 Å
F ×4 at 0.4153 0.9943 0.1748; neighbours 5 Fe at 2.15–2.33 Å
F ×4 at 0.0788 0.9880 0.2764; neighbours 2 Fe at 1.94–2.11 Å, 1 Li at 1.95 Å
F ×4 at 0.2516 0.0004 0.0187; neighbours 1 Li at 2.08 Å, 3 Fe at 2.10–2.16 Å
F ×4 at 0.2450 0.4973 0.4669; neighbours 3 Fe at 1.96–2.25 Å, 1 Li at 2.15 Å
F ×4 at 0.4978 0.2349 0.9849; neighbours 1 Li at 1.94 Å, 3 Fe at 2.10–2.29 Å
F ×4 at 0.1695 0.7425 0.1407; neighbours 1 Li at 2.01 Å, 3 Fe at 2.05–2.36 Å
Volume 243.4 Å³ per formula unit, formation energy -4188 kJ/mol

### YbHoRh2
Space group Fm-3m (No. 225), 16 atoms in the conventional cell
Cell: a = 6.707 Å
Yb ×4 at 0.0000 0.0000 0.5000; neighbours 8 Rh at 2.90 Å, 6 Ho at 3.35 Å
Ho ×4 at 0.5000 0.5000 0.0000; neighbours 8 Rh at 2.90 Å, 6 Yb at 3.35 Å, 12 Ho at 4.74 Å
Rh ×8 at 0.7500 0.2500 0.2500; neighbours 4 Ho at 2.90 Å, 4 Yb at 2.90 Å, 6 Rh at 3.35 Å
Volume 75.4 Å³ per formula unit, formation energy -292 kJ/mol

### Fe4P
Space group Pm-3m (No. 221), 5 atoms in the conventional cell
Cell: a = 4.147 Å
Fe ×1 at 0.5000 0.5000 0.5000; neighbours 12 Fe at 2.93 Å
Fe ×3 at 0.0000 0.0000 0.5000; neighbours 2 P at 2.07 Å, 12 Fe at 2.93 Å
P ×1 at 0.0000 0.0000 0.0000; neighbours 6 Fe at 2.07 Å
Volume 71.3 Å³ per formula unit, formation energy 220 kJ/mol